Crystal structures of PrIClO13 (calculated, ±7 meV/atom)

a) P-1, 255.3 Å³ per formula unit, relative energy 0 meV/atom; a = 5.915 Å, b = 12.161 Å, c = 14.811 Å, α = 75.0 °, β = 83.3 °, γ = 89.9 °
   Pr: 8 O at 2.28–2.79 Å
   I: 6 O at 1.74–2.16 Å, 1 I at 3.22 Å
   Cl: 4 O at 1.41–1.48 Å
   O: 0 to 1 O at 1.20 Å, 0 to 2 Pr at 2.28–2.79 Å, 0 to 2 I at 1.74–2.16 Å, 0 to 1 Cl at 1.41–1.48 Å

b) P2_1/c, 268.6 Å³ per formula unit, relative energy 3 meV/atom; a = 15.651 Å, b = 5.894 Å, c = 12.144 Å, β = 106.4 °
   Pr: 8 O at 2.28–2.81 Å
   I: 6 O at 1.74–2.17 Å, 1 I at 3.24 Å
   Cl: 4 O at 1.40–1.48 Å
   O: 0 to 2 I at 1.74–2.17 Å, 0 to 2 Pr at 2.28–2.81 Å, 0 to 1 O at 1.20 Å, 0 to 1 Cl at 1.40–1.48 Å